# Isostructural RbGdX2, X = O, S and Se, R-3m (No. 166) (calculated, ±0.03 eV/atom)

| compound | a (Å) | c (Å) | volume per formula unit (Å³) | X–Gd distance (Å) | formation energy (eV/atom) |
| --- | --- | --- | --- | --- | --- |
| RbGdO2 | 3.528 | 19.419 | 69.8 | 2.34 | -2.950 |
| RbGdS2 | 4.074 | 22.756 | 109.0 | 2.78 | -2.127 |
| RbGdSe2 | 4.223 | 23.603 | 121.5 | 2.90 | -1.993 |